Relaxed crystal structures (calculated, from a machine-learned potential, ±1.2 kcal/mol per atom)

MgHfRh2
Space group Fm-3m (No. 225), 16 atoms in the conventional cell
Cell: a = 6.299 Å
Hf ×4 at 0.0000 0.5000 0.5000
Mg ×4 at 0.5000 0.5000 0.5000
Rh ×8 at 0.2500 0.7500 0.2500
Volume 62.5 Å³ per formula unit, formation energy -81 kcal/mol
Same arrangement of atoms: Er2OsPd, V2RuOs, Ti2MnNi, AgAu2Cd

---

Na2YNb3Si4S2O24
Space group P1 (No. 1), 108 atoms in the conventional cell
Cell: a = 8.800 Å, b = 8.814 Å, c = 22.542 Å, α = 91.01 °, β = 90.08 °, γ = 119.75 °
Na: neighbours 5 to 6 O at 2.25–2.88 Å
Y: neighbours 6 O at 2.09–2.36 Å
Nb: neighbours 6 O at 1.82–2.35 Å
Si: neighbours 4 O at 1.56–1.72 Å
S: neighbours 4 O at 1.44–1.51 Å
O: neighbours 0 to 1 Si at 1.56–1.72 Å, 0 to 1 Nb at 1.82–2.35 Å, 0 to 1 S at 1.44–1.51 Å, 0 to 1 Y at 2.09–2.36 Å, 0 to 1 Na at 2.25–2.88 Å
Volume 505.9 Å³ per formula unit, formation energy -2224 kcal/mol

---

K2YInCl6
Space group Fm-3m (No. 225), 40 atoms in the conventional cell
Cell: a = 11.157 Å
K ×8 at 0.7500 0.2500 0.7500
Y ×4 at 0.0000 0.0000 0.5000
In ×4 at 0.0000 0.5000 0.5000
Cl ×24 at 0.7333 0.0000 0.0000
Volume 347.2 Å³ per formula unit, formation energy -477 kcal/mol
Same arrangement of atoms: Na2LiInCl6, Rb2LiYbCl6, Cs2AgCeI6, Rb2TlYF6

---

MgLa2S4
Space group P1 (No. 1), 28 atoms in the conventional cell
Cell: a = 6.997 Å, b = 8.227 Å, c = 11.901 Å, α = 86.85 °, β = 84.85 °, γ = 78.97 °
La ×1 at 0.8606 0.0186 0.6885
La ×1 at 0.1266 0.9782 0.3159
La ×1 at 0.1870 0.4907 0.1922
La ×1 at 0.7622 0.5107 0.8026
La ×1 at 0.2259 0.1635 0.9514
La ×1 at 0.7523 0.8640 0.0630
La ×1 at 0.7604 0.4144 0.4246
La ×1 at 0.2093 0.5768 0.5717
Mg ×1 at 0.3690 0.1654 0.5705
Mg ×1 at 0.6048 0.8299 0.4315
Mg ×1 at 0.6868 0.3134 0.0761
Mg ×1 at 0.2832 0.7260 0.9125
S ×1 at 0.4438 0.1297 0.1619
S ×1 at 0.5336 0.8858 0.8508
S ×1 at 0.5568 0.3516 0.6503
S ×1 at 0.4191 0.6422 0.3412
S ×1 at 0.8778 0.7277 0.2896
S ×1 at 0.0989 0.2765 0.7170
S ×1 at 0.0573 0.7225 0.7806
S ×1 at 0.9157 0.2578 0.2157
S ×1 at 0.2586 0.9141 0.5408
S ×1 at 0.7262 0.0764 0.4636
S ×1 at 0.8993 0.5274 0.0165
S ×1 at 0.4176 0.4500 0.9681
S ×1 at 0.8343 0.1374 0.9195
S ×1 at 0.1633 0.8575 0.0849
S ×1 at 0.1779 0.3206 0.4188
S ×1 at 0.7916 0.6713 0.5802
Volume 167.3 Å³ per formula unit, formation energy -347 kcal/mol

---

Pb2NCl5
Space group P-1 (No. 2), 32 atoms in the conventional cell
Cell: a = 8.111 Å, b = 8.951 Å, c = 11.901 Å, α = 91.87 °, β = 94.33 °, γ = 90.43 °
Pb ×2 at 0.5355 0.4978 0.3190
Pb ×2 at 0.0363 0.4894 0.1711
Pb ×2 at 0.5558 0.7750 0.0064
Pb ×2 at 0.1799 0.2333 0.4555
N ×2 at 0.4304 0.0067 0.6901
N ×2 at 0.9241 0.0132 0.8435
Cl ×2 at 0.1883 0.9685 0.4269
Cl ×2 at 0.6912 0.0512 0.0665
Cl ×2 at 0.2056 0.5124 0.4346
Cl ×2 at 0.6840 0.4496 0.1189
Cl ×2 at 0.3494 0.6833 0.1897
Cl ×2 at 0.9166 0.2524 0.3384
Cl ×2 at 0.9543 0.6989 0.0098
Cl ×2 at 0.4866 0.2468 0.4972
Cl ×2 at 0.8567 0.7287 0.3408
Cl ×2 at 0.3245 0.2735 0.2232
Volume 215.3 Å³ per formula unit, formation energy -49 kcal/mol

---

Zr2N2O
Space group P1 (No. 1), 40 atoms in the conventional cell
Cell: a = 8.746 Å, b = 8.750 Å, c = 8.751 Å, α = 109.62 °, β = 109.41 °, γ = 109.36 °
Zr ×1 at 0.2134 0.7441 0.9674
Zr ×1 at 0.9939 0.9930 0.0036
Zr ×1 at 0.0401 0.2897 0.7552
Zr ×1 at 0.4911 0.9884 0.4968
Zr ×1 at 0.4970 0.5022 0.0099
Zr ×1 at 0.4621 0.2123 0.2497
Zr ×1 at 0.7419 0.0312 0.2789
Zr ×1 at 0.7635 0.5449 0.7874
Zr ×1 at 0.2824 0.2457 0.5313
Zr ×1 at 0.7146 0.7438 0.4599
Zr ×1 at 0.2524 0.9733 0.7114
Zr ×1 at 0.2534 0.4682 0.2211
Zr ×1 at 0.9918 0.5035 0.4913
Zr ×1 at 0.9678 0.7182 0.2538
Zr ×1 at 0.5407 0.7904 0.7503
Zr ×1 at 0.7818 0.2475 0.0402
N ×1 at 0.9523 0.4843 0.7228
N ×1 at 0.2597 0.2284 0.7718
N ×1 at 0.7731 0.7608 0.7294
N ×1 at 0.4680 0.9574 0.2290
N ×1 at 0.2264 0.2377 0.2727
N ×1 at 0.9722 0.7417 0.5171
N ×1 at 0.2709 0.5429 0.0112
N ×1 at 0.5343 0.0468 0.7722
N ×1 at 0.7377 0.7723 0.2267
N ×1 at 0.7652 0.9929 0.0354
N ×1 at 0.2297 0.9697 0.4530
N ×1 at 0.5144 0.4641 0.2369
N ×1 at 0.7291 0.2759 0.2636
N ×1 at 0.0133 0.7728 0.0438
N ×1 at 0.4572 0.7299 0.4671
N ×1 at 0.0408 0.5082 0.2674
O ×1 at 0.5432 0.2746 0.5360
O ×1 at 0.9868 0.2219 0.9479
O ×1 at 0.2764 0.7256 0.7423
O ×1 at 0.7749 0.0387 0.5479
O ×1 at 0.4869 0.5314 0.7577
O ×1 at 0.2409 0.0108 0.9659
O ×1 at 0.0340 0.2600 0.4913
O ×1 at 0.7245 0.4548 0.9826
Volume 64.5 Å³ per formula unit, formation energy -267 kcal/mol

---

NaVPO5
Space group P4_2/ncm (No. 138), 32 atoms in the conventional cell, origin choice 2
Cell: a = 6.246 Å, c = 10.475 Å
Na ×4 at 0.5000 0.5000 0.5000
V ×4 at 0.7500 0.7500 0.2791
P ×4 at 0.2500 0.7500 0.7500
O ×16 at 0.2451 0.9482 0.6636
O ×4 at 0.7500 0.7500 0.6264
Volume 102.2 Å³ per formula unit, formation energy -473 kcal/mol

---

HoPdGe2
Space group Immm (No. 71), 32 atoms in the conventional cell
Cell: a = 4.246 Å, b = 8.655 Å, c = 16.261 Å
Ho ×4 at 0.0000 0.0000 0.7012
Ho ×4 at 0.5000 0.7436 0.0000
Ge ×4 at 0.5000 0.0000 0.5740
Ge ×8 at 0.0000 0.3498 0.6993
Ge ×4 at 0.0000 0.0000 0.9254
Pd ×8 at 0.0000 0.2497 0.8525
Volume 74.7 Å³ per formula unit, formation energy -77 kcal/mol


Relaxed crystal structure (±0.7 kcal/mol per atom)

### VCr2Te4
Space group Cm (No. 8), 14 atoms in the conventional cell
Cell: a = 13.931 Å, b = 3.884 Å, c = 6.778 Å, β = 117.68 °
V ×2 at 0.2545 0.0000 0.2873; neighbours 6 Te at 2.70–2.84 Å, 3 Cr at 3.11–3.53 Å
Cr ×2 at 0.2432 0.5000 0.7112; neighbours 6 Te at 2.68–2.81 Å, 1 Cr at 3.23 Å, 2 V at 3.53 Å
Cr ×2 at 0.0035 0.0000 0.0026; neighbours 6 Te at 2.71–2.78 Å, 1 V at 3.11 Å, 1 Cr at 3.23 Å
Te ×2 at 0.1113 0.0000 0.4540; neighbours 3 Cr at 2.68–2.71 Å, 1 V at 2.71 Å
Te ×2 at 0.3868 0.5000 0.5501; neighbours 2 Cr at 2.69–2.72 Å, 2 V at 2.70 Å
Te ×2 at 0.3664 0.0000 0.0277; neighbours 4 Cr at 2.78–2.81 Å, 1 V at 2.84 Å
Te ×2 at 0.1341 0.5000 0.9671; neighbours 3 Cr at 2.75–2.79 Å, 2 V at 2.81 Å
Volume 162.4 Å³ per formula unit, formation energy −59 kcal/mol